Crystal structures (calculated, machine-learned potential, ±5 kJ/mol per atom)

Ca4Sn5Te3O18
Space group P1 (No. 1), 60 atoms in the conventional cell
Cell: a = 8.910 Å, b = 9.043 Å, c = 11.981 Å, α = 85.25 °, β = 87.86 °, γ = 69.60 °
Ca ×1 at 0.8972 0.6391 0.8803; neighbours 6 O at 2.26–2.47 Å
Ca ×1 at 0.2926 0.6443 0.0161; neighbours 6 O at 2.22–2.49 Å
Ca ×1 at 0.3793 0.1051 0.6082; neighbours 6 O at 2.24–2.71 Å
Ca ×1 at 0.3537 0.6976 0.4737; neighbours 6 O at 2.28–2.57 Å
Ca ×1 at 0.6632 0.3295 0.5330; neighbours 5 O at 2.22–2.41 Å
Ca ×1 at 0.6821 0.9227 0.3788; neighbours 7 O at 2.32–2.80 Å
Ca ×1 at 0.0760 0.3648 0.0999; neighbours 8 O at 2.27–3.14 Å
Ca ×1 at 0.6759 0.3619 0.9741; neighbours 6 O at 2.20–2.61 Å
Sn ×1 at 0.0582 0.7068 0.2620; neighbours 6 O at 1.96–2.68 Å
Sn ×1 at 0.7536 0.0572 0.7387; neighbours 5 O at 1.94–2.14 Å
Sn ×1 at 0.4915 0.9000 0.9190; neighbours 3 O at 2.05–2.14 Å
Sn ×1 at 0.9445 0.4396 0.4094; neighbours 3 O at 2.04–2.38 Å
Sn ×1 at 0.0888 0.5459 0.5844; neighbours 4 O at 2.01–2.72 Å
Sn ×1 at 0.8639 0.1438 0.2530; neighbours 6 O at 1.98–2.24 Å
Sn ×1 at 0.2016 0.8040 0.7482; neighbours 6 O at 1.96–2.70 Å
Sn ×1 at 0.5553 0.0712 0.1188; neighbours 3 O at 2.07–2.19 Å
Sn ×1 at 0.9779 0.2808 0.7796; neighbours 6 O at 1.93–2.78 Å
Sn ×1 at 0.2683 0.9667 0.2082; neighbours 5 O at 2.00–2.04 Å
Te ×1 at 0.3857 0.3356 0.3157; neighbours 4 O at 1.85–2.29 Å
Te ×1 at 0.9773 0.9937 0.9888; neighbours 4 O at 1.94–2.13 Å
Te ×1 at 0.0223 0.0141 0.5193; neighbours 4 O at 1.87–2.36 Å
Te ×1 at 0.3232 0.3372 0.8300; neighbours 3 O at 1.88–1.93 Å
Te ×1 at 0.6552 0.7027 0.6574; neighbours 3 O at 1.86–1.91 Å
Te ×1 at 0.6816 0.5874 0.1769; neighbours 3 O at 1.85–1.96 Å
O ×1 at 0.3944 0.1681 0.4185; neighbours 1 Te at 1.85 Å, 2 Ca at 2.31–2.80 Å
O ×1 at 0.0740 0.8170 0.4607; neighbours 1 Te at 1.87 Å, 1 Ca at 2.35 Å, 2 Sn at 2.68–2.72 Å
O ×1 at 0.2496 0.6116 0.6618; neighbours 2 Sn at 2.01 Å, 1 Ca at 2.57 Å
O ×1 at 0.0847 0.0654 0.8637; neighbours 1 Te at 1.94 Å, 2 Sn at 2.04–2.70 Å
O ×1 at 0.1934 0.9133 0.0637; neighbours 1 Te at 2.02 Å, 1 Sn at 2.03 Å, 1 Ca at 2.39 Å
O ×1 at 0.9604 0.9163 0.6596; neighbours 1 Te at 1.98 Å, 2 Sn at 2.08–2.29 Å
O ×1 at 0.4109 0.3763 0.9599; neighbours 1 Te at 1.88 Å, 2 Ca at 2.33–2.42 Å
O ×1 at 0.8188 0.1011 0.4364; neighbours 1 Te at 1.98 Å, 1 Sn at 2.24 Å, 2 Ca at 2.41–2.49 Å
O ×1 at 0.2683 0.9100 0.6142; neighbours 1 Sn at 1.98 Å, 2 Ca at 2.30–2.55 Å, 1 Te at 2.36 Å
O ×1 at 0.6926 0.8734 0.8090; neighbours 2 Sn at 2.03–2.14 Å, 1 Ca at 2.38 Å
O ×1 at 0.0946 0.6079 0.1193; neighbours 1 Sn at 1.96 Å, 2 Ca at 2.22–2.29 Å
O ×1 at 0.3085 0.1609 0.1349; neighbours 2 Sn at 2.04–2.07 Å, 1 Ca at 2.27 Å
O ×1 at 0.8667 0.2140 0.6615; neighbours 2 Sn at 2.00–2.14 Å, 1 Ca at 2.32 Å
O ×1 at 0.1522 0.4605 0.3313; neighbours 1 Te at 2.00 Å, 2 Sn at 2.10–2.19 Å, 1 Ca at 3.14 Å
O ×1 at 0.2616 0.7567 0.2798; neighbours 2 Sn at 2.04 Å, 1 Ca at 2.45 Å
O ×1 at 0.5307 0.5186 0.1182; neighbours 1 Te at 1.85 Å, 2 Ca at 2.36 Å
O ×1 at 0.7959 0.4488 0.8333; neighbours 1 Sn at 1.93 Å, 2 Ca at 2.20–2.32 Å
O ×1 at 0.5044 0.9048 0.2406; neighbours 2 Sn at 2.02–2.16 Å, 1 Ca at 2.39 Å
O ×1 at 0.3923 0.7597 0.8456; neighbours 2 Sn at 2.00–2.05 Å, 1 Ca at 2.49 Å
O ×1 at 0.5634 0.1996 0.6631; neighbours 1 Sn at 1.94 Å, 2 Ca at 2.22–2.24 Å
O ×1 at 0.1137 0.3787 0.8967; neighbours 1 Te at 1.93 Å, 1 Sn at 2.30 Å, 2 Ca at 2.44–2.47 Å
O ×1 at 0.8814 0.6351 0.6754; neighbours 1 Te at 1.91 Å, 1 Sn at 2.05 Å, 1 Ca at 2.47 Å
O ×1 at 0.9126 0.1846 0.0752; neighbours 1 Te at 1.99 Å, 1 Sn at 2.19 Å, 2 Ca at 2.45–2.57 Å
O ×1 at 0.4541 0.4479 0.4145; neighbours 1 Te at 1.87 Å, 2 Ca at 2.28 Å
O ×1 at 0.8255 0.3887 0.2487; neighbours 1 Te at 1.96 Å, 2 Sn at 2.12–2.38 Å, 1 Ca at 2.76 Å
O ×1 at 0.0871 0.1144 0.2924; neighbours 2 Sn at 1.98–2.00 Å, 1 Ca at 3.07 Å
O ×1 at 0.8661 0.6664 0.3393; neighbours 2 Sn at 2.04 Å, 1 Ca at 2.40 Å
O ×1 at 0.6296 0.5929 0.5358; neighbours 1 Te at 1.89 Å, 2 Ca at 2.30–2.43 Å
O ×1 at 0.7808 0.1312 0.8853; neighbours 2 Sn at 1.98–2.78 Å, 1 Te at 2.13 Å, 1 Ca at 2.30 Å
O ×1 at 0.3792 0.1153 0.8334; neighbours 1 Te at 1.89 Å, 1 Sn at 2.06 Å, 1 Ca at 2.71 Å
O ×1 at 0.6214 0.8892 0.5670; neighbours 1 Te at 1.86 Å, 2 Ca at 2.32–2.42 Å
O ×1 at 0.8946 0.9208 0.2271; neighbours 2 Sn at 1.99 Å, 1 Ca at 2.57 Å
O ×1 at 0.0821 0.7590 0.8788; neighbours 1 Sn at 1.96 Å, 2 Ca at 2.26–2.43 Å
O ×1 at 0.1470 0.3151 0.6774; neighbours 2 Sn at 2.00–2.18 Å, 1 Ca at 2.44 Å
O ×1 at 0.6308 0.1734 0.2565; neighbours 2 Sn at 2.00–2.19 Å, 1 Te at 2.29 Å, 1 Ca at 2.50 Å
O ×1 at 0.8073 0.5516 0.0478; neighbours 1 Te at 1.86 Å, 3 Ca at 2.31–2.61 Å
Volume 450.8 Å³ per formula unit, formation energy -5674 kJ/mol

ZnTiH12O6F6
Space group R-3 (No. 148), 78 atoms in the conventional cell
Cell: a = 9.597 Å, c = 9.863 Å
Ti ×3 at 0.6667 0.3333 0.8333; neighbours 6 F at 1.86 Å
Zn ×3 at 0.6667 0.3333 0.3333; neighbours 6 O at 2.08 Å
H ×18 at 0.8291 0.5235 0.1192; neighbours 1 O at 0.97 Å
H ×18 at 0.0457 0.4568 0.7693; neighbours 1 O at 0.97 Å
O ×18 at 0.1566 0.4852 0.7845; neighbours 2 H at 0.97 Å, 1 Zn at 2.08 Å
F ×18 at 0.7885 0.5123 0.9427; neighbours 1 Ti at 1.86 Å
Volume 262.2 Å³ per formula unit, formation energy -4483 kJ/mol
Same arrangement of atoms: MnTiH12O6F6

ScTiO3
Space group Pna2_1 (No. 33), 20 atoms in the conventional cell
Cell: a = 5.348 Å, b = 5.257 Å, c = 7.632 Å
Sc ×4 at 0.9626 0.0010 0.2749; neighbours 6 O at 2.05–2.24 Å
Ti ×4 at 0.5184 0.0024 0.4973; neighbours 6 O at 1.95–2.18 Å
O ×4 at 0.4081 0.8646 0.7400; neighbours 2 Sc at 2.05–2.12 Å, 2 Ti at 2.07–2.12 Å
O ×4 at 0.2373 0.7916 0.4036; neighbours 2 Ti at 2.00–2.07 Å, 2 Sc at 2.08–2.19 Å
O ×4 at 0.1099 0.8435 0.0440; neighbours 2 Ti at 1.95–2.18 Å, 2 Sc at 2.10–2.24 Å
Volume 53.6 Å³ per formula unit, formation energy -1685 kJ/mol

BaCaSmFeO6
Space group F-43m (No. 216), 40 atoms in the conventional cell
Cell: a = 7.999 Å
Ba ×4 at 0.7500 0.7500 0.7500; neighbours 12 O at 2.83 Å
Ca ×4 at 0.0000 0.0000 0.5000; neighbours 6 O at 2.17 Å
Sm ×4 at 0.2500 0.2500 0.2500; neighbours 12 O at 2.83 Å
Fe ×4 at 0.0000 0.5000 0.5000; neighbours 6 O at 1.83 Å
O ×24 at 0.0000 0.7290 0.5000; neighbours 1 Fe at 1.83 Å, 1 Ca at 2.17 Å, 2 Sm at 2.83 Å, 2 Ba at 2.83 Å
Volume 127.9 Å³ per formula unit, formation energy -2450 kJ/mol
Same arrangement of atoms: NaSrMnBiO6, BaNdEuFeO6, BaSrPrVO6, KHfSnSbO6

---

Crystal structure (±3 kJ/mol per atom)

### Ga2O3
Space group P1 (No. 1), 80 atoms in the conventional cell
Cell: a = 9.969 Å, b = 10.042 Å, c = 10.134 Å, α = 88.66 °, β = 85.64 °, γ = 87.97 °
Ga: neighbours 4 to 6 O at 1.76–2.20 Å
O: neighbours 2 to 4 Ga at 1.76–2.20 Å
Volume 63.2 Å³ per formula unit, formation energy -1004 kJ/mol